## Relaxed crystal structures (computed, machine-learned potential, ±0.05 eV per atom)

LaSClO4
Space group P2_1/c (No. 14), 28 atoms in the conventional cell
Cell: a = 6.723 Å, b = 8.124 Å, c = 8.568 Å, β = 114.00 °
La ×4 at 0.1161 0.6949 0.2258
S ×4 at 0.7226 0.9161 0.9361
Cl ×4 at 0.7663 0.0342 0.5286
O ×4 at 0.4917 0.3421 0.6275
O ×4 at 0.1792 0.0843 0.8722
O ×4 at 0.2876 0.9130 0.1198
O ×4 at 0.1267 0.1842 0.1106
Volume 106.9 Å³ per formula unit, formation energy −17.69 eV per formula unit

Na3Zr2Nb2Si3P3O24
Space group P1 (No. 1), 111 atoms in the conventional cell
Cell: a = 8.809 Å, b = 8.846 Å, c = 22.257 Å, α = 90.21 °, β = 90.16 °, γ = 119.70 °
Na: neighbours 6 to 8 O at 2.32–3.04 Å
Zr: neighbours 6 O at 1.94–2.23 Å
Nb: neighbours 6 O at 1.87–2.09 Å
Si: neighbours 4 O at 1.59–1.67 Å
P: neighbours 4 O at 1.51–1.54 Å
O: neighbours 0 to 1 P at 1.51–1.54 Å, 0 to 1 Nb at 1.87–2.09 Å, 0 to 1 Si at 1.59–1.67 Å, 0 to 2 Na at 2.32–3.04 Å, 0 to 1 Zr at 1.94–2.23 Å
Volume 502.2 Å³ per formula unit, formation energy −109.53 eV per formula unit

LiLuF2
Space group P1 (No. 1), 16 atoms in the conventional cell
Cell: a = 6.344 Å, b = 6.633 Å, c = 7.049 Å, α = 63.97 °, β = 65.70 °, γ = 76.11 °
Li ×1 at 0.7633 0.2700 0.8854
Li ×1 at 0.2515 0.9931 0.0217
Li ×1 at 0.1627 0.1050 0.6067
Li ×1 at 0.8714 0.6293 0.4497
Lu ×1 at 0.7067 0.1716 0.4452
Lu ×1 at 0.2665 0.4430 0.0964
Lu ×1 at 0.3257 0.6546 0.5481
Lu ×1 at 0.7895 0.7282 0.9244
F ×1 at 0.3577 0.3199 0.5189
F ×1 at 0.6241 0.4052 0.0978
F ×1 at 0.0047 0.9209 0.5623
F ×1 at 0.0392 0.2038 0.1413
F ×1 at 0.9587 0.5202 0.7127
F ×1 at 0.9882 0.3394 0.4345
F ×1 at 0.2168 0.6996 0.2529
F ×1 at 0.6734 0.5963 0.3020
Volume 60.6 Å³ per formula unit, formation energy −10.74 eV per formula unit

Rb4MgCu2V4P4O24
Space group P1 (No. 1), 39 atoms in the conventional cell
Cell: a = 5.194 Å, b = 9.638 Å, c = 11.196 Å, α = 90.43 °, β = 91.95 °, γ = 91.21 °
Rb ×1 at 0.5671 0.1125 0.6496
Rb ×1 at 0.4383 0.8162 0.3679
Rb ×1 at 0.4926 0.3961 0.1372
Rb ×1 at 0.5185 0.6132 0.8306
Mg ×1 at 0.9566 0.9931 0.3830
V ×1 at 0.8551 0.7587 0.1067
V ×1 at 0.1085 0.2409 0.8920
V ×1 at 0.0372 0.7507 0.6061
V ×1 at 0.9917 0.2649 0.3918
Cu ×1 at 0.4950 0.0000 0.9989
Cu ×1 at 0.5014 0.4892 0.5032
P ×1 at 0.9874 0.0987 0.1391
P ×1 at 0.9957 0.9143 0.8608
P ×1 at 0.0555 0.4175 0.6491
P ×1 at 0.9406 0.5818 0.3526
O ×1 at 0.9591 0.0661 0.8247
O ×1 at 0.9719 0.3166 0.7462
O ×1 at 0.8769 0.8766 0.5074
O ×1 at 0.4185 0.2599 0.8786
O ×1 at 0.2011 0.1506 0.4439
O ×1 at 0.9290 0.6317 0.0210
O ×1 at 0.1778 0.1008 0.0360
O ×1 at 0.0471 0.4408 0.3127
O ×1 at 0.9911 0.6910 0.2553
O ×1 at 0.0947 0.6310 0.4626
O ×1 at 0.3456 0.4132 0.6365
O ×1 at 0.9153 0.3604 0.5319
O ×1 at 0.8950 0.8200 0.7609
O ×1 at 0.8160 0.8915 0.9711
O ×1 at 0.3368 0.7947 0.6301
O ×1 at 0.7111 0.1225 0.0957
O ×1 at 0.0170 0.3555 0.9876
O ×1 at 0.2746 0.8836 0.8987
O ×1 at 0.7283 0.1661 0.3766
O ×1 at 0.5464 0.7449 0.1262
O ×1 at 0.9966 0.9548 0.2050
O ×1 at 0.6513 0.5661 0.3676
O ×1 at 0.9591 0.5621 0.6786
O ×1 at 0.0861 0.2102 0.2265
Volume 560.0 Å³ per formula unit, formation energy −90.98 eV per formula unit

Ga3B
Space group P6/mmm (No. 191), 8 atoms in the conventional cell
Cell: a = 7.380 Å, c = 2.871 Å
Ga ×6 at 0.3976 0.1988 0.5000
B ×2 at 0.6667 0.3333 0.0000
Volume 67.7 Å³ per formula unit, formation energy 1.49 eV per formula unit

BaTiO3
Space group P6_3/mmc (No. 194), 30 atoms in the conventional cell
Cell: a = 5.692 Å, c = 13.882 Å
Ba ×4 at 0.6667 0.3333 0.9031
Ba ×2 at 0.0000 0.0000 0.2500
Ti ×4 at 0.6667 0.3333 0.1537
Ti ×2 at 0.0000 0.0000 0.0000
O ×12 at 0.1651 0.3303 0.9194
O ×6 at 0.0343 0.5172 0.7500
Volume 64.9 Å³ per formula unit, formation energy −17.15 eV per formula unit
Same arrangement of atoms: BaFeO3, SrTiO3, SrMnO3, BaSiO3


## Relaxed crystal structures (±0.05 eV/atom)

### Na5Ca2Nb2SiP5O24
Space group P1 (No. 1), 117 atoms in the conventional cell
Cell: a = 8.886 Å, b = 8.909 Å, c = 22.214 Å, α = 88.72 °, β = 89.34 °, γ = 60.36 °
Na: neighbours 5 to 8 O at 2.16–3.02 Å
Ca: neighbours 6 to 7 O at 2.12–2.94 Å
Nb: neighbours 6 O at 1.86–2.18 Å
Si: neighbours 4 O at 1.57–1.71 Å
P: neighbours 4 O at 1.48–1.63 Å
O: neighbours 0 to 1 P at 1.48–1.63 Å, 0 to 1 Nb at 1.86–2.18 Å, 0 to 3 Na at 2.16–3.02 Å, 0 to 2 Ca at 2.12–2.94 Å, 0 to 1 Si at 1.57–1.71 Å
Volume 509.4 Å³ per formula unit, formation energy -2.753 eV/atom

### NaMg14BO15
Space group P1 (No. 1), 31 atoms in the conventional cell
Cell: a = 4.221 Å, b = 8.440 Å, c = 8.479 Å, α = 89.65 °, β = 89.58 °, γ = 89.72 °
Na ×1 at 0.9986 0.0010 0.0029; neighbours 6 O at 2.11–2.30 Å
Mg ×1 at 0.0003 0.0180 0.4966; neighbours 4 O at 1.97–2.12 Å
Mg ×1 at 0.0003 0.4980 0.0095; neighbours 6 O at 1.96–2.53 Å
Mg ×1 at 0.4991 0.9996 0.7521; neighbours 6 O at 2.08–2.15 Å
Mg ×1 at 0.4976 0.9967 0.2449; neighbours 6 O at 2.10–2.16 Å
Mg ×1 at 0.5176 0.4972 0.7556; neighbours 6 O at 2.00–2.21 Å
Mg ×1 at 0.4920 0.4978 0.2481; neighbours 6 O at 2.07–2.25 Å
Mg ×1 at 0.4979 0.2440 0.9975; neighbours 6 O at 2.08–2.16 Å
Mg ×1 at 0.4956 0.2507 0.4976; neighbours 4 O at 2.11–2.20 Å
Mg ×1 at 0.4987 0.7528 0.9999; neighbours 6 O at 2.06–2.16 Å
Mg ×1 at 0.5167 0.7544 0.4968; neighbours 6 O at 2.00–2.22 Å
Mg ×1 at 0.0004 0.2405 0.7488; neighbours 5 O at 2.05–2.27 Å
Mg ×1 at 0.9942 0.2542 0.2467; neighbours 5 O at 2.06–2.25 Å
Mg ×1 at 0.9969 0.7645 0.7641; neighbours 6 O at 1.97–2.23 Å
Mg ×1 at 0.9992 0.7418 0.2417; neighbours 6 O at 2.06–2.28 Å
B ×1 at 0.1091 0.5572 0.5608; neighbours 3 O at 1.38–1.41 Å
O ×1 at 0.9981 0.2657 0.9897; neighbours 5 Mg at 1.97–2.18 Å, 1 Na at 2.24 Å
O ×1 at 0.9991 0.7326 0.9953; neighbours 5 Mg at 1.98–2.12 Å, 1 Na at 2.27 Å
O ×1 at 0.9999 0.7052 0.5086; neighbours 1 B at 1.40 Å, 4 Mg at 2.08–2.28 Å
O ×1 at 0.5009 0.2538 0.7463; neighbours 6 Mg at 2.06–2.15 Å
O ×1 at 0.4938 0.2508 0.2485; neighbours 6 Mg at 2.08–2.14 Å
O ×1 at 0.4999 0.7456 0.7457; neighbours 6 Mg at 2.10–2.16 Å
O ×1 at 0.4994 0.7435 0.2539; neighbours 6 Mg at 2.06–2.15 Å
O ×1 at 0.4987 0.9973 0.9972; neighbours 4 Mg at 2.06–2.10 Å, 2 Na at 2.11 Å
O ×1 at 0.5004 0.9912 0.4999; neighbours 6 Mg at 2.00–2.19 Å
O ×1 at 0.4998 0.5000 0.9914; neighbours 6 Mg at 2.00–2.18 Å
O ×1 at 0.4043 0.5072 0.5096; neighbours 1 B at 1.38 Å, 4 Mg at 2.14–2.25 Å
O ×1 at 0.9993 0.9962 0.7322; neighbours 5 Mg at 1.97–2.12 Å, 1 Na at 2.30 Å
O ×1 at 0.9980 0.9877 0.2661; neighbours 5 Mg at 1.97–2.25 Å, 1 Na at 2.23 Å
O ×1 at 0.0036 0.5067 0.7110; neighbours 1 B at 1.41 Å, 5 Mg at 2.09–2.53 Å
O ×1 at 0.9905 0.4980 0.2408; neighbours 5 Mg at 1.96–2.12 Å
Volume 302.1 Å³ per formula unit, formation energy -2.805 eV/atom

### Sr3W2O9
Space group P2_1/m (No. 11), 28 atoms in the conventional cell
Cell: a = 8.994 Å, b = 7.931 Å, c = 9.776 Å, β = 117.26 °
Sr ×2 at 0.3822 0.2500 0.2378; neighbours 5 O at 2.33–2.59 Å
Sr ×2 at 0.0000 0.0000 0.0000; neighbours 6 O at 2.35–2.58 Å
Sr ×2 at 0.1521 0.2500 0.7676; neighbours 5 O at 2.33–2.59 Å
W ×2 at 0.4225 0.7500 0.2836; neighbours 4 O at 1.76–1.79 Å
W ×2 at 0.8635 0.2500 0.2877; neighbours 4 O at 1.76–1.79 Å
O ×2 at 0.1420 0.2500 0.0015; neighbours 4 Sr at 2.33–2.35 Å
O ×4 at 0.2955 0.5646 0.2168; neighbours 1 W at 1.79 Å, 2 Sr at 2.58 Å
O ×2 at 0.5302 0.7500 0.4862; neighbours 1 W at 1.76 Å, 1 Sr at 2.44 Å
O ×2 at 0.6468 0.2500 0.2315; neighbours 1 W at 1.77 Å, 1 Sr at 2.41 Å
O ×2 at 0.5707 0.7500 0.2120; neighbours 1 W at 1.77 Å, 1 Sr at 2.41 Å
O ×4 at 0.0846 0.9354 0.7863; neighbours 1 W at 1.79 Å, 2 Sr at 2.58 Å
O ×2 at 0.9731 0.2500 0.4902; neighbours 1 W at 1.76 Å, 1 Sr at 2.44 Å
Volume 309.9 Å³ per formula unit, formation energy -2.737 eV/atom

### CsFeO2
Space group Fd-3m (No. 227), 32 atoms in the conventional cell, origin choice 2
Cell: a = 8.494 Å
Cs ×8 at 0.6250 0.6250 0.6250; neighbours 12 O at 3.52 Å
Fe ×8 at 0.6250 0.1250 0.6250; neighbours 4 O at 1.84 Å
O ×16 at 0.0000 0.7500 0.7500; neighbours 2 Fe at 1.84 Å, 6 Cs at 3.52 Å
Volume 76.6 Å³ per formula unit, formation energy -1.769 eV/atom

### Bi2I4O13
Space group P2_12_12_1 (No. 19), 76 atoms in the conventional cell
Cell: a = 5.671 Å, b = 12.327 Å, c = 16.785 Å
Bi ×4 at 0.7281 0.4868 0.7974; neighbours 7 O at 2.21–2.80 Å
Bi ×4 at 0.7843 0.1562 0.3251; neighbours 7 O at 2.23–2.66 Å
I ×4 at 0.6190 0.4533 0.0721; neighbours 3 O at 1.80–1.82 Å
I ×4 at 0.7360 0.1681 0.0881; neighbours 3 O at 1.81–1.83 Å
I ×4 at 0.1872 0.3287 0.2356; neighbours 4 O at 1.79–2.08 Å
I ×4 at 0.5598 0.8593 0.0297; neighbours 3 O at 1.80–1.86 Å
O ×4 at 0.5657 0.8352 0.4426; neighbours 1 I at 1.81 Å
O ×4 at 0.5339 0.4937 0.4427; neighbours 1 I at 1.80 Å, 1 Bi at 2.80 Å
O ×4 at 0.1294 0.1662 0.2619; neighbours 1 I at 2.08 Å, 2 Bi at 2.21–2.23 Å
O ×4 at 0.6998 0.2858 0.4396; neighbours 1 I at 1.80 Å, 1 Bi at 2.54 Å
O ×4 at 0.6016 0.8436 0.1856; neighbours 1 I at 1.79 Å
O ×4 at 0.9118 0.3299 0.2956; neighbours 1 I at 1.86 Å, 2 Bi at 2.31–2.39 Å
O ×4 at 0.5806 0.4647 0.1796; neighbours 1 I at 1.82 Å, 1 Bi at 2.33 Å
O ×4 at 0.5868 0.1564 0.1841; neighbours 1 I at 1.83 Å, 2 Bi at 2.62–2.71 Å
O ×4 at 0.5416 0.3674 0.5754; neighbours 1 I at 1.86 Å, 1 Bi at 2.24 Å
O ×4 at 0.9726 0.0695 0.1011; neighbours 1 I at 1.82 Å, 1 Bi at 2.34 Å
O ×4 at 0.0968 0.4831 0.2255; neighbours 1 I at 1.98 Å, 2 Bi at 2.23–2.39 Å
O ×4 at 0.5888 0.0594 0.4505; neighbours 1 I at 1.80 Å, 1 Bi at 2.66 Å
O ×4 at 0.9024 0.2906 0.1071; neighbours 1 I at 1.81 Å
Volume 293.4 Å³ per formula unit, formation energy -0.605 eV/atom

### Cu12As4S13
Space group Cm (No. 8), 58 atoms in the conventional cell
Cell: a = 10.138 Å, b = 14.378 Å, c = 8.766 Å, β = 125.23 °
Cu ×4 at 0.8741 0.3761 0.7483; neighbours 4 S at 2.29 Å
Cu ×4 at 0.5021 0.2500 0.4999; neighbours 4 S at 2.29 Å
Cu ×4 at 0.6259 0.1250 0.2524; neighbours 4 S at 2.29 Å
Cu ×4 at 0.4048 0.3843 0.7895; neighbours 3 S at 2.23 Å
Cu ×2 at 0.7748 0.0000 0.0007; neighbours 3 S at 2.22 Å
Cu ×4 at 0.6157 0.3856 0.2092; neighbours 3 S at 2.23 Å
Cu ×2 at 0.2171 0.0000 0.0018; neighbours 3 S at 2.24 Å
As ×4 at 0.2387 0.2376 0.0006; neighbours 3 S at 2.25 Å
As ×2 at 0.0255 0.5000 0.5245; neighbours 3 S at 2.26 Å
As ×2 at 0.0013 0.0000 0.4762; neighbours 3 S at 2.26 Å
S ×4 at 0.3827 0.3805 0.5211; neighbours 3 Cu at 2.23–2.30 Å, 1 As at 2.26 Å
S ×4 at 0.6399 0.1219 0.0001; neighbours 3 Cu at 2.22–2.30 Å, 1 As at 2.25 Å
S ×4 at 0.8612 0.3806 0.4783; neighbours 3 Cu at 2.23–2.30 Å, 1 As at 2.26 Å
S ×4 at 0.0000 0.2397 0.2379; neighbours 3 Cu at 2.24–2.29 Å, 1 As at 2.26 Å
S ×2 at 0.2388 0.0000 0.7607; neighbours 3 Cu at 2.25–2.29 Å, 1 As at 2.26 Å
S ×4 at 0.2613 0.2595 0.7618; neighbours 3 Cu at 2.23–2.30 Å, 1 As at 2.26 Å
S ×2 at 0.9795 0.5000 0.2401; neighbours 3 Cu at 2.24–2.29 Å, 1 As at 2.26 Å
S ×2 at 0.4932 0.5000 0.9977; neighbours 6 Cu at 2.23–2.25 Å
Volume 521.9 Å³ per formula unit, formation energy -0.313 eV/atom

### MgEu2S4
Space group Pnma (No. 62), 28 atoms in the conventional cell
Cell: a = 13.555 Å, b = 7.980 Å, c = 6.540 Å
Eu ×4 at 0.5000 0.0000 0.5000; neighbours 6 S at 2.74–2.79 Å
Eu ×4 at 0.7291 0.7500 0.9891; neighbours 6 S at 2.75–2.83 Å
Mg ×4 at 0.5977 0.2500 0.9197; neighbours 4 S at 2.38–2.46 Å
S ×8 at 0.6709 0.0134 0.7365; neighbours 1 Mg at 2.45 Å, 3 Eu at 2.79–2.83 Å
S ×4 at 0.5666 0.7500 0.2413; neighbours 1 Mg at 2.46 Å, 3 Eu at 2.75–2.77 Å
S ×4 at 0.5907 0.2500 0.2833; neighbours 1 Mg at 2.38 Å, 3 Eu at 2.74–2.79 Å
Volume 176.8 Å³ per formula unit, formation energy -1.869 eV/atom

### GdAg2Cd
Space group Fm-3m (No. 225), 16 atoms in the conventional cell
Cell: a = 6.934 Å
Gd ×4 at 0.0000 0.0000 0.0000; neighbours 8 Ag at 3.00 Å, 6 Cd at 3.47 Å
Cd ×4 at 0.0000 0.5000 0.0000; neighbours 8 Ag at 3.00 Å, 6 Gd at 3.47 Å
Ag ×8 at 0.2500 0.7500 0.7500; neighbours 4 Cd at 3.00 Å, 4 Gd at 3.00 Å, 6 Ag at 3.47 Å
Volume 83.4 Å³ per formula unit, formation energy -0.269 eV/atom